# Crystal structure (calculated, ±1.5 kcal/mol per atom)

### UH12N2O14
Space group Cmc2_1 (No. 36), 116 atoms in the conventional cell
Cell: a = 13.058 Å, b = 7.967 Å, c = 11.313 Å
U ×4; neighbours 8 O at 1.77–2.55 Å
H ×8; neighbours 1 O at 0.98 Å
H ×8; neighbours 1 O at 0.98 Å
H ×8; neighbours 1 O at 0.97 Å
H ×8; neighbours 1 O at 0.98 Å
H ×8; neighbours 1 O at 0.96 Å
H ×8; neighbours 1 O at 0.98 Å
N ×4; neighbours 3 O at 1.22–1.27 Å
N ×4; neighbours 3 O at 1.23–1.26 Å
O ×4; neighbours 1 N at 1.22 Å
O ×4; neighbours 1 N at 1.23 Å
O ×8; neighbours 1 N at 1.27 Å, 1 U at 2.52 Å
O ×8; neighbours 1 N at 1.26 Å, 1 U at 2.55 Å
O ×4; neighbours 1 U at 1.77 Å
O ×4; neighbours 1 U at 1.77 Å
O ×8; neighbours 2 H at 0.98 Å, 1 U at 2.38 Å
O ×8; neighbours 2 H at 0.97 Å
O ×8; neighbours 2 H at 0.96–0.98 Å
Volume 294.2 Å³ per formula unit, formation energy -810 kcal/mol